Polymorphs of CoSn3 (computed, machine-learned potential, ±7 meV/atom)

a) I4_1/acd, 81.4 Å³ per formula unit, relative energy 0 meV/atom; a = 6.211 Å, c = 33.766 Å; origin choice 2
   Co (0.000, 0.250, 0.335): 8 Sn at 2.69 Å, 1 Co at 2.71 Å
   Sn (0.163, 0.413, 0.125): 4 Co at 2.69 Å, 7 Sn at 2.86–3.29 Å
   Sn (0.186, 0.064, 0.042): 2 Co at 2.69 Å, 7 Sn at 2.96–3.27 Å

b) Cmce, 81.4 Å³ per formula unit, relative energy 0 meV/atom; a = 16.881 Å, b = 6.202 Å, c = 6.220 Å
   Co (0.420, 0.000, 0.500): 8 Sn at 2.69 Å, 1 Co at 2.71 Å
   Sn (0.500, 0.663, 0.663): 4 Co at 2.69 Å, 7 Sn at 2.86–3.29 Å
   Sn (0.334, 0.314, 0.686): 2 Co at 2.69 Å, 7 Sn at 2.96–3.27 Å

---

Polymorphs of CoSnO3 (±3 kJ/mol)

a) Pm, 64.3 Å³ per formula unit, energy above the lowest 35.4 kJ/mol; a = 4.016 Å, b = 3.147 Å, c = 5.405 Å, β = 109.8 °
   Co (0.514, 0.000, 0.569): 5 O at 1.95–2.11 Å
   Sn (0.858, 0.500, 0.204): 6 O at 2.04–2.09 Å
   O (0.742, 0.000, 0.949): 1 Co at 1.95 Å, 2 Sn at 2.04 Å
   O (0.405, 0.500, 0.302): 2 Sn at 2.06–2.08 Å, 2 Co at 2.08 Å
   O (0.983, 0.000, 0.476): 2 Co at 2.02–2.11 Å, 2 Sn at 2.09 Å

b) Pnma, 54.1 Å³ per formula unit, energy above the lowest 16.8 kJ/mol; a = 5.324 Å, b = 7.656 Å, c = 5.308 Å
   Co (0.467, 0.250, 0.490): 4 O at 2.01–2.10 Å
   Sn (0.000, 0.000, 0.500): 6 O at 2.03–2.08 Å
   O (0.912, 0.750, 0.624): 2 Co at 2.05–2.10 Å, 2 Sn at 2.08 Å
   O (0.670, 0.434, 0.666): 1 Co at 2.01 Å, 2 Sn at 2.03–2.05 Å

c) R-3, 56.0 Å³ per formula unit, energy above the lowest 0.0 kJ/mol; a = 5.267 Å, c = 13.995 Å
   Co (0.667, 0.333, 0.974): 6 O at 2.06–2.21 Å
   Sn (0.000, 0.000, 0.852): 6 O at 2.02–2.12 Å
   O (0.037, 0.674, 0.915): 2 Sn at 2.02–2.12 Å, 2 Co at 2.06–2.21 Å